Crystal structures (computed, from a machine-learned potential, ±0.03 eV per atom)

C4SeO2
Space group Pnnm (No. 58), 28 atoms in the conventional cell
Cell: a = 3.997 Å, b = 8.912 Å, c = 11.515 Å
C ×8 at 0.4097 0.5657 0.3821
C ×8 at 0.3993 0.5738 0.7477
Se ×4 at 0.7615 0.3122 0.5000
O ×8 at 0.2150 0.1562 0.3198
Volume 102.5 Å³ per formula unit, formation energy -0.29 eV per formula unit

ScBiO3
Space group R-3 (No. 148), 30 atoms in the conventional cell
Cell: a = 5.709 Å, c = 14.379 Å
Sc ×6 at 0.3333 0.6667 0.5209
Bi ×6 at 0.0000 0.0000 0.6375
O ×18 at 0.4208 0.0314 0.5834
Volume 67.7 Å³ per formula unit, formation energy -12.39 eV per formula unit

MgNb2S4Cl4
Space group C2 (No. 5), 22 atoms in the conventional cell
Cell: a = 5.919 Å, b = 11.647 Å, c = 6.493 Å, β = 103.27 °
Mg ×2 at 0.0000 0.5732 0.0000
Nb ×2 at 0.5000 0.6231 0.5000
Nb ×2 at 0.0000 0.8840 0.5000
S ×4 at 0.6169 0.5031 0.8109
S ×4 at 0.8342 0.5052 0.3896
Cl ×4 at 0.8607 0.7296 0.7397
Cl ×4 at 0.6416 0.7796 0.2809
Volume 217.8 Å³ per formula unit, formation energy -13.42 eV per formula unit